Relaxed crystal structures (calculated, ±0.04 eV/atom)

### CaV2S5
Space group Pmmn (No. 59), 16 atoms in the conventional cell, origin choice 2
Cell: a = 4.157 Å, b = 14.250 Å, c = 5.973 Å
Ca ×2 at 0.2500 0.7500 0.3633; neighbours 8 S at 2.80–3.04 Å
V ×4 at 0.7500 0.5964 0.9025; neighbours 5 S at 2.09–2.40 Å
S ×2 at 0.2500 0.2500 0.9506; neighbours 2 V at 2.36 Å, 2 Ca at 2.80 Å
S ×4 at 0.2500 0.5718 0.0848; neighbours 3 V at 2.37–2.40 Å, 1 Ca at 3.04 Å
S ×4 at 0.7500 0.8767 0.5578; neighbours 1 V at 2.09 Å, 2 Ca at 2.99 Å
Volume 176.9 Å³ per formula unit, formation energy -1.113 eV/atom

---

### Rb2PuCl6
Space group P6_3mc (No. 186), 18 atoms in the conventional cell
Cell: a = 7.262 Å, c = 11.647 Å
Rb ×2 at 0.3333 0.6667 0.8585; neighbours 12 Cl at 3.58–3.63 Å
Rb ×2 at 0.0000 0.0000 0.6052; neighbours 12 Cl at 3.51–3.63 Å
Pu ×2 at 0.3333 0.6667 0.2401; neighbours 6 Cl at 2.57 Å
Cl ×6 at 0.1603 0.8397 0.3583; neighbours 1 Pu at 2.58 Å, 4 Rb at 3.51–3.63 Å
Cl ×6 at 0.4990 0.5010 0.1102; neighbours 1 Pu at 2.57 Å, 4 Rb at 3.58–3.63 Å
Volume 266.0 Å³ per formula unit, formation energy -2.238 eV/atom